Relaxed crystal structure (calculated, machine-learned potential, ±1.2 kcal/mol per atom)

### Mg6TiCr
Space group P4/mmm (No. 123), 8 atoms in the conventional cell
Cell: a = 6.147 Å, c = 4.338 Å
Mg ×2 at 0.0000 0.5000 0.5000; neighbours 8 Mg at 3.07 Å, 2 Ti at 3.07 Å, 2 Cr at 3.07 Å
Mg ×4 at 0.7497 0.2503 0.0000; neighbours 2 Ti at 3.07 Å, 8 Mg at 3.07 Å, 2 Cr at 3.07 Å
Ti ×1 at 0.5000 0.5000 0.5000; neighbours 12 Mg at 3.07 Å
Cr ×1 at 0.0000 0.0000 0.5000; neighbours 12 Mg at 3.07 Å
Volume 163.9 Å³ per formula unit, formation energy 38 kcal/mol